# Relaxed crystal structures (calculated, ±1.2 kcal/mol per atom)

H14B6P2N2O19
Space group P-1 (No. 2), 43 atoms in the conventional cell
Cell: a = 4.363 Å, b = 9.249 Å, c = 10.951 Å, α = 89.08 °, β = 84.90 °, γ = 85.17 °
B ×2 at 0.1177 0.7088 0.2716
B ×2 at 0.8229 0.7025 0.4749
B ×2 at 0.8058 0.9212 0.3564
P ×2 at 0.6605 0.6187 0.1427
H ×2 at 0.2214 0.2214 0.1187
H ×2 at 0.1998 0.4659 0.4122
H ×2 at 0.9330 0.3236 0.1887
H ×2 at 0.4415 0.9021 0.5869
H ×2 at 0.9924 0.1531 0.2367
H ×2 at 0.2375 0.2751 0.2652
H ×2 at 0.5350 0.4085 0.0764
N ×2 at 0.1002 0.2409 0.2020
O ×2 at 0.4563 0.6915 0.2501
O ×2 at 0.6203 0.4513 0.1497
O ×2 at 0.9949 0.6301 0.1726
O ×2 at 0.5989 0.6774 0.0190
O ×2 at 0.0127 0.8607 0.2701
O ×2 at 0.0323 0.6387 0.3897
O ×2 at 0.2818 0.3644 0.4200
O ×2 at 0.3030 0.9372 0.6569
O ×2 at 0.7087 0.8460 0.4619
O ×1 at 0.0000 0.0000 0.0000
Volume 438.6 Å³ per formula unit, formation energy -1689 kcal/mol

---

VH5BP2NO9
Space group P2_1/c (No. 14), 76 atoms in the conventional cell
Cell: a = 9.397 Å, b = 8.183 Å, c = 9.697 Å, β = 103.16 °
V ×4 at 0.2858 0.3487 0.5678
B ×4 at 0.1689 0.9328 0.8109
P ×4 at 0.0774 0.2544 0.7818
P ×4 at 0.4231 0.0615 0.7960
H ×4 at 0.7763 0.1347 0.6020
H ×4 at 0.3624 0.9529 0.3494
H ×4 at 0.3301 0.9965 0.5098
H ×4 at 0.8938 0.4047 0.4984
H ×4 at 0.3946 0.8117 0.4777
N ×4 at 0.3278 0.5933 0.9354
O ×4 at 0.3152 0.9142 0.7860
O ×4 at 0.8742 0.7716 0.5586
O ×4 at 0.1874 0.9470 0.9669
O ×4 at 0.4254 0.4910 0.6953
O ×4 at 0.0938 0.4251 0.2370
O ×4 at 0.9091 0.2174 0.2372
O ×4 at 0.3826 0.3480 0.1540
O ×4 at 0.1535 0.1284 0.2029
O ×4 at 0.4130 0.3325 0.4219
Volume 181.5 Å³ per formula unit, formation energy -854 kcal/mol


# MgH15B3O13 polymorphs (±5 kcal/mol)

a) P-1, 243.9 Å³ per formula unit, energy above the lowest 0.0 kcal/mol; a = 6.384 Å, b = 8.274 Å, c = 10.570 Å, α = 106.0 °, β = 98.9 °, γ = 109.2 °
   Mg: 6 O at 2.00–2.13 Å
   B: 3 to 4 O at 1.36–1.51 Å
   H: 1 O at 0.97–0.98 Å
   O: 0 to 2 H at 0.97–0.98 Å, 0 to 2 B at 1.36–1.51 Å, 0 to 1 Mg at 2.00–2.13 Å
b) P2_1/c, 250.9 Å³ per formula unit, energy above the lowest 0.9 kcal/mol; a = 6.778 Å, b = 12.957 Å, c = 11.797 Å, β = 104.4 °
   Mg: 6 O at 2.02–2.13 Å
   B: 3 to 4 O at 1.36–1.52 Å
   H: 1 O at 0.96–0.99 Å
   O: 0 to 2 H at 0.96–0.99 Å, 0 to 2 B at 1.36–1.52 Å, 0 to 1 Mg at 2.02–2.13 Å


# B5H9 polymorphs (±7 meV/atom)

A) P4_3, 123.5 Å³ per formula unit, relative energy 0 meV/atom
   B: 1 to 3 H at 1.18–1.35 Å, 3 to 4 B at 1.69–1.79 Å
   H: 1 to 2 B at 1.18–1.35 Å
B) P4_1, 123.5 Å³ per formula unit, relative energy 0 meV/atom
   B: 1 to 3 H at 1.18–1.35 Å, 3 to 4 B at 1.69–1.79 Å
   H: 1 to 2 B at 1.18–1.35 Å
C) I4mm, 128.3 Å³ per formula unit, relative energy 2 meV/atom
   B: 1 to 3 H at 1.18–1.34 Å, 3 to 4 B at 1.69–1.79 Å
   H: 1 to 2 B at 1.18–1.34 Å


# H2BN3S3F4 polymorphs (±8 kJ/mol)

a) P1, 180.4 Å³ per formula unit, energy above the lowest 10.0 kJ/mol
   B: 4 F at 1.39–1.41 Å
   H: 1 N at 1.02 Å
   S: 1 to 2 N at 1.55–1.63 Å, 0 to 1 S at 2.17 Å
   N: 1 to 2 S at 1.55–1.63 Å, 0 to 2 H at 1.02 Å
   F: 1 B at 1.39–1.41 Å

b) P-1, 175.8 Å³ per formula unit, energy above the lowest 0.0 kJ/mol
   B: 4 F at 1.38–1.41 Å
   H: 1 N at 1.02 Å
   S: 1 to 2 N at 1.56–1.64 Å, 0 to 1 S at 2.17 Å
   N: 0 to 2 H at 1.02 Å, 1 to 2 S at 1.56–1.64 Å
   F: 1 B at 1.38–1.41 Å


# K3B3O10 polymorphs (±7 meV/atom)

A) P1, 248.6 Å³ per formula unit, energy above the lowest 0 meV/atom
   K: 7 to 11 O at 2.50–3.47 Å
   B: 3 to 4 O at 1.30–1.57 Å
   O: 0 to 2 B at 1.30–1.57 Å, 2 to 4 K at 2.50–3.47 Å, 0 to 2 O at 1.32–1.47 Å
B) Pnma, 246.1 Å³ per formula unit, energy above the lowest 140 meV/atom
   K: 8 to 10 O at 2.63–3.23 Å
   B: 3 to 4 O at 1.30–1.45 Å
   O: 0 to 2 B at 1.30–1.45 Å, 2 to 4 K at 2.63–3.23 Å, 0 to 1 O at 1.21 Å


# KBF4 polymorphs (±4 kJ/mol)

a) I-42m, 90.0 Å³ per formula unit, energy above the lowest 11.3 kJ/mol
   K: 8 F at 2.67–2.76 Å
   B: 4 F at 1.40 Å
   F: 1 B at 1.40 Å, 2 K at 2.67–2.76 Å

b) Pnma, 79.0 Å³ per formula unit, energy above the lowest 0.0 kJ/mol
   K: 12 F at 2.69–3.27 Å
   B: 4 F at 1.39–1.40 Å
   F: 1 B at 1.40 Å, 3 K at 2.72–2.83 Å
   F: 1 B at 1.39 Å, 3 K at 2.69–3.27 Å
   F: 1 B at 1.39 Å, 3 K at 2.73–2.99 Å